# Isostructural KBeQF6, Q = Ho, Er, Tm and Lu, P2_1/m (No. 11) (calculated, ±0.03 eV/atom)

| compound | a (Å) | b (Å) | c (Å) | β (°) | volume per formula unit (Å³) | Q–F distance (Å) | energy of formation (eV/atom) |
| --- | --- | --- | --- | --- | --- | --- | --- |
| KBeHoF6 | 6.263 | 5.819 | 6.930 | 112.8 | 116.4 | 2.23 | -3.890 |
| KBeErF6 | 6.257 | 5.795 | 6.918 | 112.8 | 115.6 | 2.22 | -3.897 |
| KBeTmF6 | 6.254 | 5.768 | 6.889 | 112.9 | 114.5 | 2.21 | -3.893 |
| KBeLuF6 | 6.255 | 5.705 | 6.869 | 113.0 | 112.8 | 2.19 | -3.887 |

* * *

# Isostructural KGW2O8, G = Eu, Gd, Ho, Er and Lu, C2/c (No. 15)

compound  a (Å)   b (Å)   c (Å)  β (°)  volume per formula unit (Å³)  energy of formation (eV/atom)
KEuW2O8   10.666  10.450  7.564  130.8  159.7                         -2.636
KGdW2O8   10.639  10.415  7.547  130.7  158.4                         -2.718
KHoW2O8   10.597  10.307  7.501  130.7  155.3                         -2.736
KErW2O8   10.584  10.278  7.489  130.7  154.4                         -2.740
KLuW2O8   10.555  10.210  7.460  130.8  152.2                         -2.729

* * *

# Isostructural KL, L = F, Cl and Br, Pm-3m (No. 221)

compound	a (Å)	volume per formula unit (Å³)	L–K distance (Å)	formation energy (eV/atom)
KF	3.159	31.5	2.74	-2.879
KCl	3.728	51.8	3.23	-2.214
KBr	3.919	60.2	3.39	-1.956

* * *

# Isostructural KJ3, J = La, Nd, Pm, Sm, Eu and Yb, I4/mmm (No. 139) (±0.05 eV/atom)

| compound | a (Å) | c (Å) | volume per formula unit (Å³) | shortest distance from J (Å) | energy of formation (eV/atom) |
| --- | --- | --- | --- | --- | --- |
| KLa3 | 5.444 | 11.054 | 163.8 | 3.85 | 0.427 |
| KNd3 | 5.254 | 10.863 | 150.0 | 3.72 | 0.521 |
| KPm3 | 5.235 | 10.838 | 148.5 | 3.70 | 0.542 |
| KSm3 | 5.890 | 12.119 | 210.2 | 4.16 | 0.351 |
| KEu3 | 5.943 | 12.115 | 213.9 | 4.20 | 0.143 |
| KYb3 | 5.747 | 11.474 | 189.5 | 4.06 | 0.171 |

* * *

# Isostructural KRGeSe4, R = La, Ce, Pr and Sm, P2_1 (No. 4) (±0.7 kcal/mol per atom)

| compound | a (Å) | b (Å) | c (Å) | β (°) | R–Se distance (Å) | formation energy from the elements (kcal/mol) |
| --- | --- | --- | --- | --- | --- | --- |
| KLaGeSe4 | 6.873 | 7.003 | 8.915 | 108.1 | 3.02 | -221 |
| KCeGeSe4 | 6.828 | 6.993 | 8.895 | 108.1 | 2.99 | -218 |
| KPrGeSe4 | 6.796 | 6.983 | 8.882 | 108.3 | 2.98 | -215 |
| KSmGeSe4 | 6.749 | 6.963 | 8.853 | 108.3 | 2.94 | -213 |

* * *

# Isostructural KZSnWO6, Z = Ce, Nd, Sm, Eu and Gd, R3m (No. 160) (±3 kJ/mol per atom)

compound  a (Å)  c (Å)   volume per formula unit (Å³)  Z–O distance (Å)  formation energy from the elements (kJ/mol)
KCeSnWO6  6.192  14.139  156.5                         2.27              -2406
KNdSnWO6  6.135  14.137  153.6                         2.25              -2403
KSmSnWO6  6.088  14.106  150.9                         2.22              -2411
KEuSnWO6  6.070  14.102  150.0                         2.21              -2325
KGdSnWO6  6.045  14.108  148.8                         2.21              -2419